Mixtures of solids and their lowest-energy products at 0 K (calculated)

5 DyCl3 + 2 Mg → Dy5Cl11 + 2 MgCl2
Formation energies (eV): DyCl3 −10.495; Mg 0.000; Dy5Cl11 −39.435; MgCl2 −6.670.
ΔE = 1×(−39.435) + 2×(−6.670) − 5×(−10.495) − 2×(0.000) ≈ −0.30 ± 0.4 eV

Bi2Se3 + 2 Dy → 2 Bi + Dy2Se3
Formation energies (eV): Bi2Se3 −1.5285; Dy 0.0000; Bi 0.0000; Dy2Se3 −10.8545.
ΔE = 2×(0.0000) + 1×(−10.8545) − 1×(−1.5285) − 2×(0.0000) ≈ −9.33 ± 0.3 eV

SrS + Pd: no products of lower energy found

RbF + PF5: no products of lower energy found

H2Se + ZrSe2 → H2 + ZrSe3
Formation energies (eV): H2Se 0.01; ZrSe2 −4.56; H2 0.00; ZrSe3 −4.94.
ΔE = 1×(0.00) + 1×(−4.94) − 1×(0.01) − 1×(−4.56) = −0.39 ± 0.3 eV

TiSe2 + Gd2Se3: no products of lower energy found

SnF4 + ReF7: no products of lower energy found

K2Se + Mn: no products of lower energy found

Nd2Se3 + TiSe2: no products of lower energy found

3 MnF4 + 2 Ir → 2 IrF3 + 3 MnF2
Formation energies (eV): MnF4 −11.4905; Ir 0.0000; IrF3 −5.6367; MnF2 −8.9674.
ΔE = 2×(−5.6367) + 3×(−8.9674) − 3×(−11.4905) − 2×(0.0000) ≈ −3.70 ± 0.3 eV